## Relaxed crystal structures (calculated, from a machine-learned potential, ±0.7 kcal/mol per atom)

MgO
Space group P1 (No. 1), 80 atoms in the conventional cell
Cell: a = 8.316 Å, b = 10.489 Å, c = 10.665 Å, α = 80.05 °, β = 83.45 °, γ = 84.79 °
Mg: neighbours 4 to 6 O at 1.85–2.58 Å
O: neighbours 4 to 6 Mg at 1.85–2.58 Å
Volume 22.7 Å³ per formula unit, formation energy -129 kcal/mol

MgO
Space group P1 (No. 1), 80 atoms in the conventional cell
Cell: a = 8.876 Å, b = 9.821 Å, c = 10.604 Å, α = 85.24 °, β = 87.78 °, γ = 88.47 °
Mg: neighbours 4 to 6 O at 1.87–2.54 Å
O: neighbours 4 to 6 Mg at 1.87–2.54 Å
Volume 23.0 Å³ per formula unit, formation energy -128 kcal/mol

MgO
Space group Pm-3n (No. 223), 12 atoms in the conventional cell
Cell: a = 5.561 Å
Mg ×6 at 0.7500 0.5000 0.0000; neighbours 4 O at 1.97 Å
O ×6 at 0.7500 0.0000 0.5000; neighbours 4 Mg at 1.97 Å
Volume 28.7 Å³ per formula unit, formation energy -135 kcal/mol

MgO
Space group P6_3/mmc (No. 194), 24 atoms in the conventional cell
Cell: a = 2.951 Å, c = 29.327 Å
Mg ×4 at 0.3333 0.6667 0.8351; neighbours 6 O at 2.09 Å
Mg ×4 at 0.3333 0.6667 0.4176; neighbours 6 O at 2.09 Å
Mg ×2 at 0.0000 0.0000 0.2500; neighbours 6 O at 2.14 Å
Mg ×2 at 0.0000 0.0000 0.0000; neighbours 6 O at 2.09 Å
O ×4 at 0.3333 0.6667 0.9588; neighbours 6 Mg at 2.09 Å
O ×4 at 0.3333 0.6667 0.2061; neighbours 6 Mg at 2.09–2.14 Å
O ×4 at 0.0000 0.0000 0.1237; neighbours 6 Mg at 2.09 Å
Volume 18.4 Å³ per formula unit, formation energy -142 kcal/mol

MgO
Space group P3m1 (No. 156), 12 atoms in the conventional cell
Cell: a = 3.249 Å, c = 15.427 Å
Mg ×1 at 0.3333 0.6667 0.3519; neighbours 4 O at 1.96 Å
Mg ×1 at 0.3333 0.6667 0.0208; neighbours 4 O at 1.97 Å
Mg ×1 at 0.0000 0.0000 0.1863; neighbours 4 O at 1.96 Å
Mg ×1 at 0.0000 0.0000 0.5180; neighbours 4 O at 1.97–1.99 Å
Mg ×1 at 0.0000 0.0000 0.8525; neighbours 4 O at 1.97–1.99 Å
Mg ×1 at 0.6667 0.3333 0.6863; neighbours 4 O at 1.97 Å
O ×1 at 0.3333 0.6667 0.1484; neighbours 4 Mg at 1.96 Å
O ×1 at 0.3333 0.6667 0.4795; neighbours 4 Mg at 1.97 Å
O ×1 at 0.0000 0.0000 0.9815; neighbours 4 Mg at 1.97–1.99 Å
O ×1 at 0.0000 0.0000 0.3139; neighbours 4 Mg at 1.96 Å
O ×1 at 0.0000 0.0000 0.6470; neighbours 4 Mg at 1.97–1.99 Å
O ×1 at 0.6667 0.3333 0.8139; neighbours 4 Mg at 1.97 Å
Volume 23.5 Å³ per formula unit, formation energy -138 kcal/mol

MgO
Space group P6_3/mmc (No. 194), 4 atoms in the conventional cell
Cell: a = 3.474 Å, c = 4.169 Å
Mg ×2 at 0.6667 0.3333 0.7500; neighbours 5 O at 2.01–2.08 Å
O ×2 at 0.6667 0.3333 0.2500; neighbours 5 Mg at 2.01–2.08 Å
Volume 21.8 Å³ per formula unit, formation energy -141 kcal/mol

MgO
Space group P6/mcc (No. 192), 24 atoms in the conventional cell
Cell: a = 9.550 Å, c = 4.119 Å
Mg ×12 at 0.6682 0.5456 0.0000; neighbours 5 O at 1.99–2.06 Å
O ×12 at 0.6706 0.5477 0.5000; neighbours 5 Mg at 1.99–2.06 Å
Volume 27.1 Å³ per formula unit, formation energy -137 kcal/mol

MgO
Space group P6_3mc (No. 186), 8 atoms in the conventional cell
Cell: a = 3.239 Å, c = 10.359 Å
Mg ×2 at 0.3333 0.6667 0.9696; neighbours 4 O at 1.96 Å
Mg ×2 at 0.0000 0.0000 0.2210; neighbours 4 O at 1.97–1.98 Å
O ×2 at 0.3333 0.6667 0.7799; neighbours 4 Mg at 1.96 Å
O ×2 at 0.0000 0.0000 0.5295; neighbours 4 Mg at 1.97 Å
Volume 23.5 Å³ per formula unit, formation energy -138 kcal/mol

---

### Mg2P2O7
Space group P2_1/c (No. 14), 44 atoms in the conventional cell
Cell: a = 6.923 Å, b = 8.256 Å, c = 9.023 Å, β = 113.79 °
Mg ×4 at 0.8028 0.4401 0.6760
Mg ×4 at 0.2674 0.5700 0.8903
P ×4 at 0.5575 0.7680 0.7410
P ×4 at 0.0304 0.2257 0.9666
O ×4 at 0.2503 0.1703 0.0993
O ×4 at 0.1242 0.7640 0.9528
O ×4 at 0.6225 0.2588 0.7038
O ×4 at 0.0524 0.3885 0.8958
O ×4 at 0.5224 0.9027 0.6182
O ×4 at 0.9811 0.0899 0.8438
O ×4 at 0.6146 0.6101 0.6888
Volume 118.0 Å³ per formula unit, formation energy −741 kcal/mol

### MgP2O6
Space group C2/c (No. 15), 72 atoms in the conventional cell
Cell: a = 11.661 Å, b = 8.224 Å, c = 9.919 Å, β = 118.95 °
Mg ×4 at 0.0000 0.9467 0.2500
Mg ×4 at 0.7500 0.7500 0.0000
P ×8 at 0.4901 0.7620 0.0230
P ×8 at 0.8030 0.5089 0.3027
O ×8 at 0.4698 0.6192 0.0963
O ×8 at 0.5490 0.7414 0.9186
O ×8 at 0.3544 0.8544 0.9326
O ×8 at 0.7667 0.5785 0.1515
O ×8 at 0.7015 0.4174 0.3235
O ×8 at 0.9254 0.3934 0.3486
Volume 104.0 Å³ per formula unit, formation energy −568 kcal/mol

### MgPO7
Space group Pbca (No. 61), 72 atoms in the conventional cell
Cell: a = 7.552 Å, b = 12.974 Å, c = 8.933 Å
Mg ×8 at 0.7414 0.7736 0.7622
P ×8 at 0.4928 0.6546 0.9795
O ×8 at 0.3350 0.7011 0.9050
O ×8 at 0.5007 0.6846 0.1464
O ×8 at 0.6650 0.6666 0.8994
O ×8 at 0.4314 0.5333 0.9688
O ×8 at 0.5672 0.9089 0.9182
O ×8 at 0.7545 0.9555 0.7529
O ×8 at 0.8619 0.4824 0.8463
Volume 109.4 Å³ per formula unit, formation energy −310 kcal/mol

### Mg3P2O8
Space group P2_1/c (No. 14), 26 atoms in the conventional cell
Cell: a = 5.873 Å, b = 4.715 Å, c = 10.161 Å, β = 90.69 °
Mg ×4 at 0.2385 0.0123 0.2773
Mg ×2 at 0.5000 0.5000 0.5000
P ×4 at 0.7443 0.4246 0.9029
O ×4 at 0.2752 0.2457 0.6044
O ×4 at 0.7437 0.1871 0.5444
O ×4 at 0.4671 0.7307 0.1616
O ×4 at 0.9419 0.3091 0.8230
Volume 140.7 Å³ per formula unit, formation energy −900 kcal/mol

### Mg3P2O12
Space group P1 (No. 1), 68 atoms in the conventional cell
Cell: a = 8.568 Å, b = 9.155 Å, c = 13.363 Å, α = 90.00 °, β = 90.00 °, γ = 113.27 °
Mg: neighbours 6 O at 1.90–2.32 Å
P: neighbours 4 O at 1.50–1.59 Å
O: neighbours 0 to 1 P at 1.50–1.59 Å, 1 to 2 Mg at 1.90–2.32 Å
Volume 240.7 Å³ per formula unit, formation energy −625 kcal/mol

### Mg3P2O8
Space group P-1 (No. 2), 52 atoms in the conventional cell
Cell: a = 8.473 Å, b = 8.950 Å, c = 9.277 Å, α = 115.96 °, β = 91.42 °, γ = 114.43 °
Mg ×2 at 0.0772 0.2992 0.8724
Mg ×2 at 0.5940 0.5216 0.2613
Mg ×2 at 0.5152 0.8921 0.8217
Mg ×2 at 0.9827 0.7067 0.4441
Mg ×2 at 0.5982 0.1923 0.6739
Mg ×2 at 0.9017 0.8179 0.8396
P ×2 at 0.3290 0.1777 0.9063
P ×2 at 0.1774 0.6897 0.9474
P ×2 at 0.7638 0.9272 0.5982
P ×2 at 0.7298 0.4336 0.5499
O ×2 at 0.1311 0.0591 0.9032
O ×2 at 0.1576 0.5021 0.8012
O ×2 at 0.2455 0.0946 0.2465
O ×2 at 0.0003 0.6975 0.9295
O ×2 at 0.5993 0.9427 0.5522
O ×2 at 0.4094 0.0707 0.7819
O ×2 at 0.4345 0.2662 0.0833
O ×2 at 0.2126 0.7096 0.4568
O ×2 at 0.9347 0.1094 0.6425
O ×2 at 0.1050 0.3727 0.3891
O ×2 at 0.3257 0.3309 0.8731
O ×2 at 0.6722 0.1387 0.0472
O ×2 at 0.6206 0.4468 0.6816
O ×2 at 0.2041 0.6814 0.1070
O ×2 at 0.3778 0.6291 0.6187
O ×2 at 0.7706 0.7611 0.4565
Volume 139.3 Å³ per formula unit, formation energy −896 kcal/mol